Crystal structure (calculated, from a machine-learned potential, ±1.2 kcal/mol per atom)

### AlB2
Space group P6/mmm (No. 191), 3 atoms in the conventional cell
Cell: a = 2.996 Å, c = 3.267 Å
Al ×1 at 0.0000 0.0000 0.0000
B ×2 at 0.6667 0.3333 0.5000
Volume 25.4 Å³ per formula unit, formation energy -4 kcal/mol

Crystal structure (±0.03 eV/atom)

### Li9Co5Mn2O16
Space group Pm (No. 6), 32 atoms in the conventional cell
Cell: a = 5.681 Å, b = 2.803 Å, c = 16.343 Å, β = 90.92 °
Li ×1 at 0.7494 0.5000 0.1370
Li ×1 at 0.2507 0.5000 0.3769
Li ×1 at 0.7453 0.5000 0.6172
Li ×1 at 0.9881 0.0000 0.2674
Li ×1 at 0.5113 0.0000 0.4865
Li ×1 at 0.9921 0.0000 0.7324
Li ×1 at 0.2491 0.5000 0.8658
Li ×1 at 0.5050 0.0000 0.0126
Li ×1 at 0.7498 0.5000 0.3760
Mn ×1 at 0.0018 0.0000 0.0076
Mn ×1 at 0.7471 0.5000 0.8710
Co ×1 at 0.5026 0.0000 0.2561
Co ×1 at 0.9977 0.0000 0.4954
Co ×1 at 0.4998 0.0000 0.7426
Co ×1 at 0.2497 0.5000 0.6205
Co ×1 at 0.2534 0.5000 0.1306
O ×1 at 0.7706 0.5000 0.0074
O ×1 at 0.2691 0.5000 0.2452
O ×1 at 0.7756 0.5000 0.4991
O ×1 at 0.0224 0.0000 0.1226
O ×1 at 0.4961 0.0000 0.3657
O ×1 at 0.0231 0.0000 0.6148
O ×1 at 0.2691 0.5000 0.7402
O ×1 at 0.5150 0.0000 0.8655
O ×1 at 0.7262 0.5000 0.2529
O ×1 at 0.2307 0.5000 0.5050
O ×1 at 0.7316 0.5000 0.7429
O ×1 at 0.0042 0.0000 0.3866
O ×1 at 0.4763 0.0000 0.6281
O ×1 at 0.9831 0.0000 0.8854
O ×1 at 0.2362 0.5000 0.0086
O ×1 at 0.4777 0.0000 0.1345
Volume 260.2 Å³ per formula unit, formation energy -1.830 eV/atom